# Crystal structures (calculated, from a machine-learned potential, ±0.03 eV/atom)

Bi2Se
Space group Cmce (No. 64), 24 atoms in the conventional cell
Cell: a = 4.293 Å, b = 13.759 Å, c = 11.849 Å
Bi ×8 at 0.5000 0.4903 0.3681; neighbours 2 Se at 3.09 Å
Bi ×8 at 0.5000 0.1679 0.3780; neighbours 3 Se at 2.77–3.09 Å
Se ×8 at 0.0000 0.1707 0.8879; neighbours 5 Bi at 2.77–3.09 Å
Volume 87.5 Å³ per formula unit, formation energy -0.055 eV/atom

---

Na10Ca3Ti5P12O48
Space group P1 (No. 1), 234 atoms in the conventional cell
Cell: a = 8.789 Å, b = 15.167 Å, c = 21.533 Å, α = 90.43 °, β = 90.19 °, γ = 90.23 °
Na: neighbours 6 to 9 O at 2.21–3.04 Å
Ca: neighbours 6 to 7 O at 2.11–2.68 Å
Ti: neighbours 6 O at 1.84–2.12 Å
P: neighbours 4 O at 1.48–1.61 Å
O: neighbours 1 P at 1.48–1.61 Å, 0 to 1 Ti at 1.84–2.12 Å, 0 to 1 Ca at 2.11–2.68 Å, 0 to 3 Na at 2.21–3.04 Å
Volume 956.8 Å³ per formula unit, formation energy -2.786 eV/atom

---

KLiMn2Si4O12
Space group C2/m (No. 12), 40 atoms in the conventional cell
Cell: a = 5.272 Å, b = 8.899 Å, c = 9.987 Å, β = 98.06 °
K ×2 at 0.5000 0.0000 0.5000; neighbours 12 O at 3.01–3.12 Å
Li ×2 at 0.0000 0.0000 0.0000; neighbours 6 O at 2.08–2.18 Å
Mn ×4 at 0.5000 0.8472 0.0000; neighbours 6 O at 1.85–2.22 Å, 1 Mn at 2.72 Å
Si ×8 at 0.4366 0.6703 0.2741; neighbours 4 O at 1.59–1.64 Å
O ×4 at 0.9541 0.0000 0.3332; neighbours 2 Si at 1.62 Å, 2 K at 3.10 Å
O ×8 at 0.7028 0.2486 0.3408; neighbours 2 Si at 1.63 Å, 2 K at 3.01–3.05 Å
O ×8 at 0.3916 0.6788 0.1136; neighbours 1 Si at 1.59 Å, 2 Mn at 2.01–2.22 Å, 1 Li at 2.08 Å
O ×4 at 0.3920 0.0000 0.1048; neighbours 2 Mn at 1.85 Å, 1 Li at 2.18 Å
Volume 232.0 Å³ per formula unit, formation energy -2.815 eV/atom